Relaxed crystal structures (computed, machine-learned potential, ±0.07 eV per atom)

### ZrUN2
Space group R-3m (No. 166), 12 atoms in the conventional cell
Cell: a = 3.280 Å, c = 16.796 Å
Zr ×3; neighbours 6 N at 2.28 Å
U ×3; neighbours 6 N at 2.43 Å
N ×6; neighbours 3 Zr at 2.28 Å, 3 U at 2.43 Å
Volume 52.1 Å³ per formula unit, formation energy -6.94 eV per formula unit

### ZrUN2
Space group I4_1/amd (No. 141), 16 atoms in the conventional cell
Cell: a = 4.711 Å, c = 9.440 Å
Zr ×4; neighbours 6 N at 2.32–2.36 Å
U ×4; neighbours 6 N at 2.36–2.40 Å
N ×8; neighbours 3 Zr at 2.32–2.36 Å, 3 U at 2.36–2.40 Å
Volume 52.4 Å³ per formula unit, formation energy -6.79 eV per formula unit

### V8N
Space group P4_2/mnm (No. 136), 18 atoms in the conventional cell
Cell: a = 8.746 Å, c = 2.979 Å
V ×4; neighbours 1 N at 1.93 Å, 13 V at 2.52–3.02 Å
V ×4; neighbours 2 N at 2.04 Å, 14 V at 2.71–3.19 Å
V ×8; neighbours 14 V at 2.52–3.19 Å
N ×2; neighbours 6 V at 1.93–2.04 Å
Volume 113.9 Å³ per formula unit, formation energy -3.07 eV per formula unit

### V4N3
Space group I4/mmm (No. 139), 14 atoms in the conventional cell
Cell: a = 4.072 Å, c = 7.991 Å
V ×4; neighbours 4 N at 2.00–2.04 Å, 8 V at 2.83–2.87 Å
V ×4; neighbours 5 N at 2.02 Å, 8 V at 2.83–2.87 Å
N ×4; neighbours 6 V at 2.00–2.04 Å
N ×2; neighbours 6 V at 2.02 Å
Volume 66.3 Å³ per formula unit, formation energy -7.27 eV per formula unit

### VN
Space group P-6m2 (No. 187), 2 atoms in the conventional cell
Cell: a = 2.729 Å, c = 2.635 Å
V ×1; neighbours 6 N at 2.05 Å, 8 V at 2.63–2.73 Å
N ×1; neighbours 6 V at 2.05 Å
Volume 17.0 Å³ per formula unit, formation energy -2.38 eV per formula unit

### V2N
Space group P-31m (No. 162), 9 atoms in the conventional cell
Cell: a = 4.899 Å, c = 4.523 Å
V ×6; neighbours 3 N at 1.99 Å, 12 V at 2.75–2.85 Å
N ×1; neighbours 6 V at 1.99 Å
N ×2; neighbours 6 V at 1.99 Å
Volume 31.3 Å³ per formula unit, formation energy -2.98 eV per formula unit

### VN
Space group P4/nmm (No. 129), 4 atoms in the conventional cell
Cell: a = 2.883 Å, c = 4.183 Å
V ×2; neighbours 6 N at 2.04–2.14 Å, 4 V at 2.78 Å
N ×2; neighbours 6 V at 2.04–2.14 Å
Volume 17.4 Å³ per formula unit, formation energy -2.11 eV per formula unit

### VN
Space group F-43m (No. 216), 8 atoms in the conventional cell
Cell: a = 4.428 Å
V ×4; neighbours 4 N at 1.92 Å
N ×4; neighbours 4 V at 1.92 Å
Volume 21.7 Å³ per formula unit, formation energy -1.57 eV per formula unit